Crystal structures of Li8NiO4F2 (computed, ±2 kcal/mol)

1) P-1, 128.1 Å³ per formula unit, relative energy 0.0 kcal/mol
   Li: 2 to 3 O at 1.85–2.14 Å, 1 to 2 F at 1.84–2.33 Å
   Ni: 4 O at 1.91–1.93 Å
   O: 5 to 6 Li at 1.85–2.14 Å, 1 Ni at 1.91–1.93 Å
   F: 6 Li at 1.84–2.33 Å

2) P-1, 129.0 Å³ per formula unit, relative energy 11.0 kcal/mol
   Li: 0 to 2 F at 1.76–2.02 Å, 2 to 3 O at 1.81–2.07 Å
   Ni: 4 O at 1.91–2.01 Å
   O: 5 to 6 Li at 1.81–2.07 Å, 1 Ni at 1.91–2.01 Å
   F: 4 to 5 Li at 1.76–2.02 Å

3) P-1, 126.4 Å³ per formula unit, relative energy 9.1 kcal/mol
   Li: 2 to 4 O at 1.84–2.23 Å, 0 to 2 F at 1.87–1.94 Å
   Ni: 4 O at 2.08–2.11 Å, 2 F at 2.21 Å
   O: 6 Li at 1.84–2.23 Å, 1 Ni at 2.08–2.11 Å
   F: 4 Li at 1.87–1.94 Å, 1 Ni at 2.21 Å

* * *

Crystal structures of Na3NiF6 (±7 meV/atom)

a) I4/mmm, 125.3 Å³ per formula unit, energy above the lowest 83 meV/atom; a = 5.527 Å, c = 8.200 Å
   Na (0.500, 0.000, 0.750): 12 F at 2.77–2.84 Å
   Na (0.500, 0.500, 0.000): 6 F at 2.12–2.14 Å
   Ni (0.500, 0.500, 0.500): 6 F at 1.79–1.96 Å
   F (0.500, 0.500, 0.739): 1 Ni at 1.96 Å, 5 Na at 2.14–2.77 Å
   F (0.271, 0.271, 0.500): 1 Ni at 1.79 Å, 5 Na at 2.12–2.84 Å

b) P2_1/c, 117.4 Å³ per formula unit, energy above the lowest 0 meV/atom; a = 5.357 Å, b = 5.704 Å, c = 9.264 Å, β = 123.9 °
   Na (0.718, 0.564, 0.743): 7 F at 2.25–2.63 Å
   Na (0.500, 0.500, 0.000): 6 F at 2.20–2.29 Å
   Ni (0.000, 0.500, 0.500): 6 F at 1.81–1.98 Å
   F (0.742, 0.218, 0.420): 1 Ni at 1.98 Å, 3 Na at 2.20–2.40 Å
   F (0.319, 0.328, 0.544): 1 Ni at 1.81 Å, 4 Na at 2.24–2.63 Å
   F (0.101, 0.056, 0.219): 1 Ni at 1.81 Å, 3 Na at 2.29–2.32 Å

* * *

Crystal structures of NiF3 (±3 kJ/mol)

a) P-1, 55.8 Å³ per formula unit, relative energy 43.6 kJ/mol; a = 3.067 Å, b = 5.301 Å, c = 7.051 Å, α = 103.0 °, β = 90.6 °, γ = 90.0 °
   Ni (0.000, 0.000, 0.000): 6 F at 2.00 Å
   Ni (0.500, 0.500, 0.000): 6 F at 2.01 Å
   F (0.997, 0.626, 0.863): 3 Ni at 2.00 Å
   F (0.502, 0.631, 0.494): no near neighbours
   F (0.503, 0.876, 0.140): 3 Ni at 2.01 Å
b) R-3, 42.0 Å³ per formula unit, relative energy 0.0 kJ/mol; a = 4.749 Å, c = 12.915 Å
   Ni (0.667, 0.333, 0.333): 6 F at 1.78 Å
   Ni (0.333, 0.667, 0.167): 6 F at 1.96 Å
   F (0.368, 0.347, 0.254): 2 Ni at 1.78–1.96 Å